## Lowest-energy products of mixtures of solids, 0 K (computed)

PmN + AlN: no products of lower energy found

Np2Se5 + PdSe2: no products of lower energy found

Cr2Se3 + Pr2Se3 = 2 PrCrSe3
Formation energies (eV): Cr2Se3 -3.62; Pr2Se3 -11.07; PrCrSe3 -7.49.
ΔE = 2×(-7.49) − 1×(-3.62) − 1×(-11.07) = -0.29 ± 0.3 eV

NbCl5 + TlCl3: no products of lower energy found

Al2Se3 + 3 Mg = 2 Al + 3 MgSe
Formation energies (eV): Al2Se3 -5.270; Mg 0.000; Al 0.000; MgSe -3.044.
ΔE = 2×(0.000) + 3×(-3.044) − 1×(-5.270) − 3×(0.000) ≈ -3.86 ± 0.3 eV

WS2 + Bi2S3: no products of lower energy found

3 NbCl5 + 5 Ce = 3 Nb + 5 CeCl3
Formation energies (eV): NbCl5 -8.39; Ce 0.00; Nb 0.00; CeCl3 -10.97.
ΔE = 3×(0.00) + 5×(-10.97) − 3×(-8.39) − 5×(0.00) = -29.68 ± 0.5 eV

GeI2 + LiI: no products of lower energy found

4 RhF3 + 3 Th = 4 Rh + 3 ThF4   -910 ± 9 kcal/mol
PuSe2 + CaSe: no products of lower energy found
5 Al2O3 + 3 Lu2O3 = 2 Lu3Al5O12   -41 ± 15 kcal/mol

HgTe + Li2Te: no products of lower energy found

LuI3 + Bi: no products of lower energy found

8 P2O5 + 40 Zn → 16 ZnO + 5 Zn3P2 + 3 Zn3P2O8
Formation energies (eV): P2O5 -15.773; Zn 0.000; ZnO -3.652; Zn3P2 -1.320; Zn3P2O8 -30.052.
ΔE = 16×(-3.652) + 5×(-1.320) + 3×(-30.052) − 8×(-15.773) − 40×(0.000) ≈ -29.00 ± 0.8 eV

2 PBr3 + 3 Zn → 2 P + 3 ZnBr2
Formation energies (eV): PBr3 -1.638; Zn 0.000; P 0.000; ZnBr2 -3.321.
ΔE = 2×(0.000) + 3×(-3.321) − 2×(-1.638) − 3×(0.000) ≈ -6.69 ± 0.2 eV

SrI2 + Pt: no products of lower energy found

ZnCl2 + NdCl3: no products of lower energy found

9 Ce2Se3 + 4 USe3 → Ce10Se19 + 4 Ce2USe5
Formation energies (eV): Ce2Se3 -11.249; USe3 -5.000; Ce10Se19 -58.628; Ce2USe5 -16.331.
ΔE = 1×(-58.628) + 4×(-16.331) − 9×(-11.249) − 4×(-5.000) ≈ -2.71 ± 1.2 eV

TlI3 + Ho → Tl + HoI3
Formation energies (eV): TlI3 -1.34; Ho 0.00; Tl 0.00; HoI3 -6.02.
ΔE = 1×(0.00) + 1×(-6.02) − 1×(-1.34) − 1×(0.00) = -4.68 ± 0.1 eV

PdTe2 + SrTe: no products of lower energy found

2 K2Se + 6 PbSe2 ⟶ K2Se3 + K2Se5 + 6 PbSe
Formation energies (kJ/mol): K2Se -370.7; PbSe2 -93.5; K2Se3 -455.3; K2Se5 -456.0; PbSe -97.9.
ΔE = 1×(-455.3) + 1×(-456.0) + 6×(-97.9) − 2×(-370.7) − 6×(-93.5) ≈ -196 ± 70 kJ/mol

Cs2O + 27 Cd ⟶ 2 CsCd13 + CdO
Formation energies (kJ/mol): Cs2O -339.2; Cd 0.0; CsCd13 -92.7; CdO -256.8.
ΔE = 2×(-92.7) + 1×(-256.8) − 1×(-339.2) − 27×(0.0) ≈ -103 ± 60 kJ/mol

H2Se + 2 Rb ⟶ H2 + Rb2Se
Formation energies (kJ/mol): H2Se 1; Rb 0; H2 0; Rb2Se -362.
ΔE = 1×(0) + 1×(-362) − 1×(1) − 2×(0) = -363 ± 30 kJ/mol

In2Se3 + CeSe2: no products of lower energy found

MoCl4 + 2 Be ⟶ Mo + 2 BeCl2
Formation energies (kJ/mol): MoCl4 -463; Be 0; Mo 0; BeCl2 -501.
ΔE = 1×(0) + 2×(-501) − 1×(-463) − 2×(0) = -539 ± 13 kJ/mol

Yb2O3 + Co: no products of lower energy found

3 NiCl2 + 2 Tb → 3 Ni + 2 TbCl3
Formation energies (eV): NiCl2 -3.238; Tb 0.000; Ni 0.000; TbCl3 -10.494.
ΔE = 3×(0.000) + 2×(-10.494) − 3×(-3.238) − 2×(0.000) ≈ -11.27 ± 0.2 eV

SrBr2 + Hg: no products of lower energy found

PtS2 + Dy2S3: no products of lower energy found

3 MoO2 + 4 V → 3 Mo + 2 V2O3
Formation energies (eV): MoO2 -6.0943; V 0.0000; Mo 0.0000; V2O3 -12.7937.
ΔE = 3×(0.0000) + 2×(-12.7937) − 3×(-6.0943) − 4×(0.0000) ≈ -7.30 ± 0.3 eV

Tc2O7 + Lu2O3: no products of lower energy found

MoCl4 + PCl5 → MoPCl9
Formation energies (eV): MoCl4 -4.795; PCl5 -4.533; MoPCl9 -9.855.
ΔE = 1×(-9.855) − 1×(-4.795) − 1×(-4.533) ≈ -0.53 ± 0.08 eV

Cr2Se3 + 3 Mn → 2 Cr + 3 MnSe
Formation energies (eV): Cr2Se3 -3.618; Mn 0.000; Cr 0.000; MnSe -1.915.
ΔE = 2×(0.000) + 3×(-1.915) − 1×(-3.618) − 3×(0.000) ≈ -2.13 ± 0.3 eV

MoS2 + Ir: no products of lower energy found

NaI + Li: no products of lower energy found

GeSe + Mg ⟶ Ge + MgSe   −2.56 ± 0.12 eV
Bi2O3 + UO3 ⟶ Bi2UO6   −0.45 ± 0.15 eV
3 NiCl2 + 2 Nd ⟶ 3 Ni + 2 NdCl3   −11.79 ± 0.2 eV
Sr3N2 + NdN: no products of lower energy found